# Crystal structures (calculated, ±1.2 kcal/mol per atom)

RbAgNb4P2S20
Space group P1 (No. 1), 28 atoms in the conventional cell
Cell: a = 7.013 Å, b = 7.165 Å, c = 12.844 Å, α = 89.30 °, β = 76.61 °, γ = 89.03 °
Rb ×1 at 0.0643 0.4997 0.4363; neighbours 10 S at 3.38–4.00 Å
Nb ×1 at 0.5020 0.0651 0.6061; neighbours 8 S at 2.48–2.60 Å, 1 Nb at 2.87 Å
Nb ×1 at 0.4979 0.9296 0.3972; neighbours 8 S at 2.49–2.62 Å, 1 Nb at 2.87 Å
Nb ×1 at 0.5016 0.0702 0.8950; neighbours 8 S at 2.49–2.61 Å, 1 Nb at 2.86 Å
Nb ×1 at 0.4961 0.9356 0.1058; neighbours 8 S at 2.49–2.62 Å, 1 Nb at 2.86 Å
Ag ×1 at 0.0071 0.5015 0.9961; neighbours 5 S at 2.47–3.14 Å
P ×1 at 0.2831 0.3915 0.7741; neighbours 4 S at 1.99–2.08 Å
P ×1 at 0.7136 0.6104 0.2222; neighbours 4 S at 2.00–2.07 Å
S ×1 at 0.6312 0.8539 0.7365; neighbours 1 S at 2.05 Å, 2 Nb at 2.55 Å
S ×1 at 0.3699 0.1479 0.2684; neighbours 1 S at 2.05 Å, 2 Nb at 2.56 Å, 1 Rb at 3.66 Å
S ×1 at 0.7173 0.1815 0.0098; neighbours 1 S at 2.04 Å, 2 Nb at 2.49 Å, 1 Ag at 3.07 Å
S ×1 at 0.2800 0.8250 0.9913; neighbours 1 S at 2.04 Å, 2 Nb at 2.49 Å, 1 Ag at 3.02 Å
S ×1 at 0.4491 0.4265 0.8837; neighbours 1 P at 2.04 Å, 1 Nb at 2.58 Å, 1 Ag at 3.14 Å
S ×1 at 0.5433 0.5781 0.1154; neighbours 1 P at 2.03 Å, 1 Nb at 2.58 Å
S ×1 at 0.7257 0.1697 0.4341; neighbours 1 S at 2.03 Å, 2 Nb at 2.49–2.51 Å, 1 Rb at 3.38 Å
S ×1 at 0.2770 0.8192 0.5694; neighbours 1 S at 2.03 Å, 2 Nb at 2.51 Å, 1 Rb at 3.43 Å
S ×1 at 0.7822 0.9072 0.4823; neighbours 1 S at 2.03 Å, 2 Nb at 2.49 Å, 1 Rb at 3.48 Å
S ×1 at 0.2157 0.0815 0.5231; neighbours 1 S at 2.03 Å, 2 Nb at 2.48 Å, 1 Rb at 3.42 Å
S ×1 at 0.7859 0.9197 0.9515; neighbours 1 S at 2.04 Å, 2 Nb at 2.49 Å
S ×1 at 0.2116 0.0865 0.0500; neighbours 1 S at 2.04 Å, 2 Nb at 2.50 Å
S ×1 at 0.0381 0.5458 0.8019; neighbours 1 P at 1.99 Å, 1 Ag at 2.47 Å
S ×1 at 0.9589 0.4547 0.1913; neighbours 1 P at 2.00 Å, 1 Ag at 2.47 Å, 1 Rb at 3.41 Å
S ×1 at 0.7568 0.1127 0.7176; neighbours 1 S at 2.05 Å, 2 Nb at 2.56 Å
S ×1 at 0.2414 0.8910 0.2834; neighbours 1 S at 2.05 Å, 2 Nb at 2.57–2.59 Å, 1 Rb at 3.48 Å
S ×1 at 0.2357 0.1052 0.7835; neighbours 1 P at 2.08 Å, 2 Nb at 2.60 Å
S ×1 at 0.7627 0.8954 0.2174; neighbours 1 P at 2.07 Å, 2 Nb at 2.62 Å
S ×1 at 0.4466 0.4223 0.6207; neighbours 1 P at 2.05 Å, 1 Nb at 2.59 Å, 1 Rb at 4.00 Å
S ×1 at 0.5597 0.5723 0.3774; neighbours 1 P at 2.05 Å, 1 Nb at 2.59 Å, 2 Rb at 3.43–3.81 Å
Volume 627.7 Å³ per formula unit, formation energy -487 kcal/mol

Na9Mg4Nb8Si3P15O72
Space group P1 (No. 1), 111 atoms in the conventional cell
Cell: a = 8.696 Å, b = 8.696 Å, c = 21.931 Å, α = 89.84 °, β = 89.80 °, γ = 60.07 °
Na: neighbours 6 to 8 O at 2.26–3.04 Å
Mg: neighbours 6 O at 1.96–2.18 Å
Nb: neighbours 6 O at 1.84–2.07 Å
Si: neighbours 4 O at 1.55–1.68 Å
P: neighbours 4 O at 1.47–1.61 Å
O: neighbours 0 to 1 P at 1.47–1.61 Å, 0 to 1 Mg at 1.96–2.18 Å, 0 to 2 Na at 2.26–3.04 Å, 0 to 1 Nb at 1.84–2.07 Å, 0 to 1 Si at 1.55–1.68 Å
Volume 1437.4 Å³ per formula unit, formation energy -6978 kcal/mol

KV3O7
Space group C2/m (No. 12), 44 atoms in the conventional cell
Cell: a = 16.189 Å, b = 3.743 Å, c = 11.893 Å, β = 128.98 °
K ×4 at 0.1785 0.0000 0.0910; neighbours 7 O at 2.67–2.86 Å
V ×4 at 0.7105 0.5000 0.5553; neighbours 6 O at 1.67–2.22 Å
V ×4 at 0.9483 0.5000 0.7355; neighbours 6 O at 1.62–2.30 Å
V ×4 at 0.0592 0.0000 0.6757; neighbours 6 O at 1.62–2.44 Å
O ×4 at 0.0268 0.5000 0.6621; neighbours 3 V at 1.92–1.94 Å
O ×4 at 0.7000 0.0000 0.5049; neighbours 4 V at 1.94–2.30 Å
O ×4 at 0.8183 0.5000 0.7302; neighbours 2 V at 1.67–2.07 Å, 2 K at 2.81 Å
O ×4 at 0.0668 0.0000 0.3236; neighbours 4 V at 1.96–2.22 Å
O ×4 at 0.0380 0.5000 0.9098; neighbours 1 V at 1.62 Å, 2 K at 2.67 Å
O ×4 at 0.6029 0.5000 0.5753; neighbours 3 V at 1.73–2.44 Å
O ×4 at 0.1680 0.0000 0.8419; neighbours 1 V at 1.62 Å, 3 K at 2.80–2.86 Å
Volume 140.0 Å³ per formula unit, formation energy -632 kcal/mol

CsCuNiF6
Space group Imma (No. 74), 36 atoms in the conventional cell
Cell: a = 7.143 Å, b = 7.159 Å, c = 10.114 Å
Cs ×4 at 0.5000 0.2500 0.8748; neighbours 18 F at 3.03–3.66 Å
Cu ×4 at 0.7500 0.2500 0.2500; neighbours 6 F at 1.87–1.89 Å
Ni ×4 at 0.5000 0.5000 0.5000; neighbours 6 F at 1.95–1.97 Å
F ×4 at 0.0000 0.2500 0.9246; neighbours 2 Ni at 1.95 Å, 3 Cs at 3.03–3.61 Å
F ×4 at 0.0000 0.2500 0.3117; neighbours 2 Cu at 1.89 Å, 3 Cs at 3.17–3.64 Å
F ×16 at 0.7010 0.9374 0.6260; neighbours 1 Cu at 1.87 Å, 1 Ni at 1.97 Å, 3 Cs at 3.09–3.66 Å
Volume 129.3 Å³ per formula unit, formation energy -450 kcal/mol

MoTc
Space group Cmmm (No. 65), 4 atoms in the conventional cell
Cell: a = 3.091 Å, b = 4.418 Å, c = 4.368 Å
Tc ×2 at 0.5000 0.0000 0.5000; neighbours 8 Mo at 2.68–3.11 Å, 6 Tc at 2.70–3.09 Å
Mo ×2 at 0.0000 0.0000 0.0000; neighbours 8 Tc at 2.68–3.11 Å, 6 Mo at 2.70–3.09 Å
Volume 29.8 Å³ per formula unit, formation energy 4 kcal/mol

SiP2O7
Space group Pa-3 (No. 205), 40 atoms in the conventional cell
Cell: a = 7.625 Å
Si ×4 at 0.5000 0.5000 0.5000; neighbours 6 O at 1.74 Å
P ×8 at 0.1195 0.3805 0.6195; neighbours 4 O at 1.49–1.58 Å
O ×24 at 0.4390 0.6942 0.6030; neighbours 1 P at 1.49 Å, 1 Si at 1.74 Å
O ×4 at 0.0000 0.0000 0.0000; neighbours 2 P at 1.58 Å
Volume 110.8 Å³ per formula unit, formation energy -603 kcal/mol
Same arrangement of atoms: SnV2O7, TiV2O7, SnP2O7, ZrV2O7

* * *

# Crystal structures (±3 kJ/mol per atom)

### K2La6OsI12
Space group P2_1/c (No. 14), 42 atoms in the conventional cell
Cell: a = 9.787 Å, b = 19.223 Å, c = 10.005 Å, β = 109.05 °
K ×4; neighbours 9 I at 3.45–4.43 Å
La ×4; neighbours 5 I at 3.14–3.35 Å
La ×4; neighbours 5 I at 3.19–3.48 Å
La ×4; neighbours 5 I at 3.25–3.40 Å
Os ×2
I ×4; neighbours 2 La at 3.14–3.25 Å, 1 K at 3.45 Å
I ×4; neighbours 3 La at 3.24–3.48 Å, 2 K at 3.98–4.43 Å
I ×4; neighbours 2 La at 3.19–3.31 Å, 2 K at 3.95–4.09 Å
I ×4; neighbours 3 La at 3.20–3.40 Å, 1 K at 3.87 Å
I ×4; neighbours 3 La at 3.23–3.35 Å, 1 K at 3.90 Å
I ×4; neighbours 2 La at 3.22–3.30 Å, 2 K at 3.53–3.66 Å
Volume 889.6 Å³ per formula unit, formation energy -3012 kJ/mol

### Li2Cr5O12
Space group Pbcn (No. 60), 76 atoms in the conventional cell
Cell: a = 12.370 Å, b = 8.934 Å, c = 8.851 Å
Li ×8; neighbours 4 O at 1.89–2.02 Å
Cr ×4; neighbours 4 O at 1.63–1.67 Å
Cr ×8; neighbours 6 O at 1.93–1.99 Å
Cr ×8; neighbours 4 O at 1.66–1.71 Å
O ×8; neighbours 2 Cr at 1.66–1.93 Å
O ×8; neighbours 2 Cr at 1.63–1.99 Å
O ×8; neighbours 2 Cr at 1.67–1.98 Å, 1 Li at 2.02 Å
O ×8; neighbours 2 Cr at 1.71–1.93 Å, 1 Li at 1.93 Å
O ×8; neighbours 2 Cr at 1.71–1.94 Å, 1 Li at 1.96 Å
O ×8; neighbours 2 Cr at 1.71–1.95 Å, 1 Li at 1.89 Å
Volume 244.5 Å³ per formula unit, formation energy -3574 kJ/mol

### Ba2LaNbO6
Space group C2/m (No. 12), 20 atoms in the conventional cell
Cell: a = 10.474 Å, b = 6.059 Å, c = 6.143 Å, β = 125.13 °
Ba ×4; neighbours 12 O at 2.68–3.48 Å
La ×2; neighbours 6 O at 2.37 Å
Nb ×2; neighbours 6 O at 2.00 Å
O ×4; neighbours 1 Nb at 2.00 Å, 1 La at 2.38 Å, 4 Ba at 2.68–3.48 Å
O ×8; neighbours 1 Nb at 2.00 Å, 1 La at 2.37 Å, 4 Ba at 2.77–3.37 Å
Volume 159.4 Å³ per formula unit, formation energy -3211 kJ/mol